# Relaxed crystal structures (computed, from a machine-learned potential, ±1.2 kcal/mol per atom)

### Nd2Co5Ni5
Space group Pmmm (No. 47), 12 atoms in the conventional cell
Cell: a = 3.947 Å, b = 4.990 Å, c = 8.548 Å
Nd ×1; neighbours 6 Co at 2.86–2.92 Å, 12 Ni at 3.16–3.18 Å, 8 Nd at 3.95–4.99 Å
Nd ×1; neighbours 10 Co at 2.84–3.18 Å, 8 Ni at 3.17 Å, 8 Nd at 3.95–4.99 Å
Co ×2; neighbours 5 Co at 2.40–2.92 Å, 4 Ni at 2.46 Å, 3 Nd at 2.84–2.92 Å
Co ×2; neighbours 6 Ni at 2.42–2.45 Å, 3 Co at 2.80–2.92 Å, 3 Nd at 2.86 Å
Co ×1; neighbours 4 Co at 2.40 Å, 4 Ni at 2.48 Å, 4 Nd at 3.18 Å
Ni ×1; neighbours 4 Co at 2.42 Å, 4 Ni at 2.47 Å, 4 Nd at 3.18 Å
Ni ×4; neighbours 5 Co at 2.45–2.48 Å, 3 Ni at 2.47–2.50 Å, 4 Nd at 3.16 Å
Volume 168.3 Å³ per formula unit, formation energy -38 kcal/mol

### Li2Mn2O3
Space group P2_1/c (No. 14), 14 atoms in the conventional cell
Cell: a = 5.935 Å, b = 5.363 Å, c = 5.258 Å, β = 113.63 °
Li ×4; neighbours 4 O at 1.93–2.17 Å
Mn ×4; neighbours 4 O at 2.00–2.15 Å
O ×2; neighbours 2 Mn at 2.00 Å, 4 Li at 2.02–2.05 Å
O ×4; neighbours 2 Li at 1.93–2.17 Å, 3 Mn at 2.02–2.15 Å
Volume 76.7 Å³ per formula unit, formation energy -318 kcal/mol

### Na3Ti10S20
Space group Cm (No. 8), 66 atoms in the conventional cell
Cell: a = 5.907 Å, b = 17.024 Å, c = 12.755 Å, β = 98.81 °
Na ×2; neighbours 6 S at 2.79–2.88 Å
Na ×4; neighbours 6 S at 2.77–2.98 Å
Ti ×4; neighbours 6 S at 2.40–2.47 Å
Ti ×2; neighbours 6 S at 2.39–2.46 Å
Ti ×2; neighbours 6 S at 2.41–2.45 Å
Ti ×4; neighbours 6 S at 2.40–2.45 Å
Ti ×4; neighbours 6 S at 2.40–2.45 Å
Ti ×4; neighbours 6 S at 2.40–2.47 Å
S ×4; neighbours 3 Ti at 2.45 Å, 2 Na at 2.77–2.88 Å
S ×4; neighbours 3 Ti at 2.41 Å
S ×2; neighbours 3 Ti at 2.43–2.45 Å, 1 Na at 2.81 Å
S ×2; neighbours 3 Ti at 2.40 Å
S ×4; neighbours 3 Ti at 2.45–2.47 Å, 2 Na at 2.79–2.94 Å
S ×2; neighbours 3 Ti at 2.40–2.42 Å
S ×4; neighbours 3 Ti at 2.40–2.42 Å
S ×2; neighbours 3 Ti at 2.42–2.44 Å, 1 Na at 2.79 Å
S ×4; neighbours 3 Ti at 2.39–2.42 Å
S ×4; neighbours 3 Ti at 2.45–2.46 Å, 2 Na at 2.80–2.85 Å
S ×4; neighbours 3 Ti at 2.40–2.42 Å
S ×4; neighbours 3 Ti at 2.45–2.47 Å, 2 Na at 2.81–2.98 Å
Volume 633.8 Å³ per formula unit, formation energy -1135 kcal/mol

### BaMg2V2O8
Space group I4_1/acd (No. 142), 104 atoms in the conventional cell
Cell: a = 12.361 Å, c = 8.431 Å
Ba ×8; neighbours 12 O at 2.74–3.09 Å
Mg ×16; neighbours 6 O at 2.05–2.14 Å
V ×16; neighbours 4 O at 1.70–1.74 Å
O ×32; neighbours 1 V at 1.70 Å, 1 Mg at 2.08 Å, 2 Ba at 2.74–3.09 Å
O ×32; neighbours 1 V at 1.74 Å, 2 Mg at 2.05–2.14 Å, 1 Ba at 2.93 Å
Volume 161.0 Å³ per formula unit, formation energy -875 kcal/mol